## QPb3 in Pm-3m (No. 221): Q = Nd, Sm, Gd, Tb and Dy (computed, machine-learned potential, ±0.05 eV per atom)

| compound | a (Å) | Q–Pb distance (Å) | formation energy from the elements (eV per formula unit) |
| --- | --- | --- | --- |
| NdPb3 | 4.810 | 3.40 | -2.17 |
| SmPb3 | 4.809 | 3.40 | -2.08 |
| GdPb3 | 4.790 | 3.39 | -1.78 |
| TbPb3 | 4.776 | 3.38 | -1.75 |
| DyPb3 | 4.771 | 3.37 | -1.71 |